Relaxed crystal structures (computed, from a machine-learned potential, ±0.05 eV/atom)

Na2FeCPO7
Space group P1 (No. 1), 72 atoms in the conventional cell
Cell: a = 5.176 Å, b = 8.809 Å, c = 19.268 Å, α = 90.06 °, β = 90.03 °, γ = 90.65 °
Na: neighbours 5 to 7 O at 2.20–2.88 Å
Fe: neighbours 6 O at 1.88–2.15 Å
P: neighbours 4 O at 1.51–1.55 Å
C: neighbours 3 O at 1.23–1.32 Å
O: neighbours 0 to 1 C at 1.23–1.32 Å, 0 to 4 Na at 2.20–2.88 Å, 0 to 1 Fe at 1.88–2.15 Å, 0 to 1 P at 1.51–1.55 Å
Volume 146.4 Å³ per formula unit, formation energy -2.116 eV/atom

---

Mn2Fe5H2Si8O24
Space group Pnnm (No. 58), 82 atoms in the conventional cell
Cell: a = 5.369 Å, b = 9.620 Å, c = 18.376 Å
Mn ×4 at 0.5000 0.0000 0.2322; neighbours 6 O at 2.05–2.49 Å
Fe ×4 at 0.5000 0.0000 0.3951; neighbours 6 O at 2.07–2.33 Å
Fe ×4 at 0.5000 0.5000 0.1831; neighbours 6 O at 2.04–2.17 Å
Fe ×2 at 0.5000 0.5000 0.0000; neighbours 6 O at 2.01–2.19 Å
Si ×8 at 0.6674 0.7062 0.3320; neighbours 4 O at 1.60–1.66 Å
Si ×8 at 0.6719 0.7767 0.0843; neighbours 4 O at 1.61–1.64 Å
H ×4 at 0.1374 0.4982 0.0000; neighbours 1 O at 0.97 Å
O ×8 at 0.6699 0.8731 0.3190; neighbours 1 Si at 1.62 Å, 2 Fe at 2.07–2.15 Å, 1 Mn at 2.21 Å
O ×8 at 0.9237 0.8379 0.1206; neighbours 2 Si at 1.62 Å
O ×8 at 0.6812 0.6166 0.2590; neighbours 1 Si at 1.60 Å, 1 Fe at 2.04 Å, 1 Mn at 2.05 Å
O ×8 at 0.9310 0.6588 0.3727; neighbours 2 Si at 1.64–1.66 Å, 1 Mn at 2.49 Å
O ×8 at 0.6706 0.6088 0.0923; neighbours 1 Si at 1.62 Å, 3 Fe at 2.07–2.19 Å
O ×4 at 0.1693 0.5978 0.0000; neighbours 1 H at 0.97 Å, 3 Fe at 2.01–2.33 Å
O ×4 at 0.6568 0.8221 0.0000; neighbours 2 Si at 1.61 Å
Volume 474.6 Å³ per formula unit, formation energy -2.455 eV/atom

---

BaHg2Cl2O2
Space group P4/mbm (No. 127), 28 atoms in the conventional cell
Cell: a = 11.798 Å, c = 4.284 Å
Ba ×4 at 0.1356 0.6356 0.0000; neighbours 4 O at 2.73 Å, 5 Cl at 3.12–3.64 Å
Hg ×8 at 0.1734 0.9215 0.5000; neighbours 2 O at 2.05 Å, 4 Cl at 3.03–3.10 Å
Cl ×2 at 0.0000 0.5000 0.5000; neighbours 4 Ba at 3.12 Å
Cl ×4 at 0.8293 0.6707 0.0000; neighbours 4 Hg at 3.03 Å, 3 Ba at 3.23–3.64 Å
Cl ×2 at 0.5000 0.5000 0.0000; neighbours 8 Hg at 3.10 Å
O ×8 at 0.0859 0.7708 0.5000; neighbours 2 Hg at 2.05 Å, 2 Ba at 2.73 Å
Volume 149.1 Å³ per formula unit, formation energy -1.566 eV/atom

---

MgV4O5F7
Space group P1 (No. 1), 17 atoms in the conventional cell
Cell: a = 4.943 Å, b = 5.296 Å, c = 7.539 Å, α = 93.77 °, β = 90.33 °, γ = 90.74 °
Mg ×1 at 0.9836 0.4049 0.7893; neighbours 3 O at 1.97–2.22 Å, 3 F at 1.97–2.08 Å
V ×1 at 0.4836 0.5152 0.4867; neighbours 2 O at 1.64–2.01 Å, 4 F at 1.92–2.06 Å
V ×1 at 0.4912 0.5042 0.0104; neighbours 2 O at 1.70–1.88 Å, 4 F at 1.90–2.09 Å
V ×1 at 0.9833 0.0267 0.4939; neighbours 3 O at 1.82–2.13 Å, 3 F at 1.89–2.04 Å
V ×1 at 0.9786 0.9818 0.0266; neighbours 3 O at 1.62–2.10 Å, 3 F at 1.92–2.18 Å
O ×1 at 0.2249 0.6981 0.4520; neighbours 2 V at 1.64–2.13 Å
O ×1 at 0.2137 0.3155 0.0310; neighbours 2 V at 1.70–2.10 Å, 1 Mg at 2.22 Å
O ×1 at 0.8034 0.6753 0.9371; neighbours 2 V at 1.88–1.91 Å, 1 Mg at 1.98 Å
O ×1 at 0.8077 0.3188 0.5583; neighbours 2 V at 1.82–2.01 Å, 1 Mg at 1.97 Å
O ×1 at 0.8914 0.0042 0.2343; neighbours 2 V at 1.62–2.00 Å
F ×1 at 0.1011 0.0367 0.7545; neighbours 1 Mg at 2.04 Å, 2 V at 2.04–2.18 Å
F ×1 at 0.3185 0.8191 0.0594; neighbours 2 V at 1.90–1.92 Å
F ×1 at 0.3170 0.1902 0.4303; neighbours 2 V at 1.92 Å
F ×1 at 0.3610 0.5078 0.7467; neighbours 1 Mg at 1.97 Å, 2 V at 2.06–2.09 Å
F ×1 at 0.6260 0.5022 0.2471; neighbours 2 V at 1.90–1.94 Å
F ×1 at 0.7123 0.7988 0.5633; neighbours 2 V at 1.89–1.92 Å
F ×1 at 0.7028 0.2005 0.9291; neighbours 2 V at 1.97–1.99 Å, 1 Mg at 2.08 Å
Volume 196.9 Å³ per formula unit, formation energy -2.858 eV/atom